Relaxed crystal structures (computed, from a machine-learned potential, ±0.05 eV/atom)

### Li2Mn2CrO6
Space group Aea2 (No. 41), 44 atoms in the conventional cell
Cell: a = 10.060 Å, b = 5.172 Å, c = 8.533 Å
Li ×8 at 0.7763 0.6898 0.1838; neighbours 4 O at 1.91–2.06 Å
Mn ×4 at 0.0000 0.5000 0.3485; neighbours 6 O at 1.90–1.93 Å
Mn ×4 at 0.5000 0.5000 0.1798; neighbours 6 O at 1.91–2.22 Å
Cr ×4 at 0.5000 0.5000 0.5129; neighbours 6 O at 1.97–2.00 Å
O ×8 at 0.4034 0.1782 0.8412; neighbours 2 Mn at 1.92 Å, 1 Li at 1.98 Å, 1 Cr at 1.98 Å
O ×8 at 0.6109 0.3709 0.6869; neighbours 2 Mn at 1.90–2.22 Å, 2 Li at 1.91–2.00 Å, 1 Cr at 1.97 Å
O ×8 at 0.9023 0.8363 0.0159; neighbours 2 Mn at 1.91–1.93 Å, 1 Cr at 2.00 Å, 1 Li at 2.06 Å
Volume 111.0 Å³ per formula unit, formation energy -2.139 eV/atom

---

### PrNi5Sn
Space group P6_3/mmc (No. 194), 28 atoms in the conventional cell
Cell: a = 4.887 Å, c = 19.658 Å
Pr ×2 at 0.6667 0.3333 0.7500; neighbours 18 Ni at 2.82–3.19 Å, 2 Sn at 3.20 Å, 6 Pr at 4.89 Å
Pr ×2 at 0.0000 0.0000 0.0000; neighbours 12 Ni at 2.94–3.20 Å, 6 Sn at 3.30 Å, 6 Pr at 4.89 Å
Ni ×12 at 0.1662 0.3325 0.8540; neighbours 7 Ni at 2.44–2.49 Å, 2 Sn at 2.70 Å, 3 Pr at 3.19 Å
Ni ×4 at 0.6667 0.3333 0.4572; neighbours 3 Ni at 2.47 Å, 4 Sn at 2.56–2.95 Å, 3 Pr at 2.94 Å
Ni ×2 at 0.6667 0.3333 0.2500; neighbours 9 Ni at 2.49–2.82 Å, 3 Pr at 2.82 Å
Ni ×2 at 0.0000 0.0000 0.7500; neighbours 9 Ni at 2.48–2.82 Å, 3 Pr at 2.82 Å
Sn ×4 at 0.6667 0.3333 0.9126; neighbours 10 Ni at 2.56–2.95 Å, 4 Pr at 3.20–3.30 Å
Volume 101.6 Å³ per formula unit, formation energy -0.389 eV/atom

---

### ZrCoAl
Space group Amm2 (No. 38), 24 atoms in the conventional cell
Cell: a = 8.141 Å, b = 5.170 Å, c = 8.816 Å
Zr ×4 at 0.7925 0.5000 0.1654; neighbours 5 Co at 2.78–3.09 Å, 7 Al at 2.98–3.08 Å, 4 Zr at 3.10–3.38 Å
Zr ×4 at 0.6754 0.5000 0.8308; neighbours 4 Zr at 2.86–3.12 Å, 7 Co at 2.90–3.01 Å, 5 Al at 2.91–3.05 Å
Al ×4 at 0.7375 0.5000 0.5062; neighbours 4 Co at 2.45–2.57 Å, 2 Al at 2.65 Å, 6 Zr at 2.91–3.05 Å
Al ×4 at 0.0000 0.2561 0.9110; neighbours 2 Co at 2.49–2.62 Å, 4 Al at 2.52–2.65 Å, 6 Zr at 3.01–3.08 Å
Co ×2 at 0.0000 0.5000 0.6671; neighbours 6 Al at 2.49–2.62 Å, 6 Zr at 3.01–3.09 Å
Co ×4 at 0.5000 0.7430 0.0875; neighbours 2 Al at 2.45 Å, 4 Co at 2.50–2.66 Å, 6 Zr at 2.78–2.96 Å
Co ×2 at 0.5000 0.5000 0.3327; neighbours 2 Al at 2.46 Å, 4 Co at 2.50–2.61 Å, 6 Zr at 2.80–2.95 Å
Volume 46.4 Å³ per formula unit, formation energy -0.501 eV/atom

---

### Nd5Fe18B18
Space group Pccn (No. 56), 164 atoms in the conventional cell
Cell: a = 7.052 Å, b = 7.053 Å, c = 34.757 Å
Nd ×4 at 0.7500 0.7500 0.5770; neighbours 10 B at 2.76–3.20 Å, 12 Fe at 2.89–3.80 Å, 2 Nd at 3.48–3.57 Å
Nd ×4 at 0.7500 0.7500 0.2741; neighbours 10 B at 2.70–3.47 Å, 12 Fe at 2.88–3.83 Å, 2 Nd at 3.37–3.42 Å
Nd ×4 at 0.2500 0.2500 0.0257; neighbours 12 B at 2.77–3.45 Å, 12 Fe at 2.90–3.67 Å, 2 Nd at 3.54–3.57 Å
Nd ×4 at 0.7500 0.7500 0.6772; neighbours 10 B at 2.71–3.24 Å, 14 Fe at 2.88–4.14 Å, 2 Nd at 3.37–3.48 Å
Nd ×4 at 0.7500 0.7500 0.3725; neighbours 10 B at 2.73–3.08 Å, 14 Fe at 2.89–4.19 Å, 2 Nd at 3.42–3.54 Å
Fe ×8 at 0.8668 0.1237 0.9049; neighbours 5 B at 2.02–2.27 Å, 6 Fe at 2.43–2.76 Å, 4 Nd at 2.91–4.03 Å
Fe ×8 at 0.6169 0.3631 0.5710; neighbours 5 B at 2.02–2.42 Å, 6 Fe at 2.46–2.77 Å, 3 Nd at 2.89–3.35 Å
Fe ×8 at 0.1343 0.6203 0.2635; neighbours 5 B at 2.03–2.30 Å, 6 Fe at 2.45–2.74 Å, 4 Nd at 2.88–4.14 Å
Fe ×8 at 0.3630 0.6162 0.8741; neighbours 5 B at 2.03–2.42 Å, 6 Fe at 2.47–2.76 Å, 3 Nd at 2.89–3.24 Å
Fe ×8 at 0.3753 0.8688 0.7075; neighbours 5 B at 2.03–2.20 Å, 6 Fe at 2.44–2.74 Å, 4 Nd at 2.90–3.97 Å
Fe ×8 at 0.6274 0.3706 0.3488; neighbours 5 B at 2.02–2.19 Å, 6 Fe at 2.43–2.75 Å, 4 Nd at 2.93–3.83 Å
Fe ×8 at 0.3635 0.8815 0.4841; neighbours 5 B at 2.02–2.39 Å, 6 Fe at 2.45–2.78 Å, 3 Nd at 2.90–3.45 Å
Fe ×8 at 0.8793 0.3646 0.9606; neighbours 5 B at 2.02–2.34 Å, 6 Fe at 2.44–2.77 Å, 4 Nd at 2.91–4.19 Å
Fe ×8 at 0.8828 0.1363 0.6810; neighbours 5 B at 2.03–2.39 Å, 6 Fe at 2.47–2.75 Å, 3 Nd at 2.88–3.29 Å
B ×8 at 0.9480 0.0829 0.9608; neighbours 1 B at 1.76 Å, 5 Fe at 2.02–2.34 Å, 3 Nd at 2.76–3.32 Å
B ×8 at 0.9160 0.4558 0.1262; neighbours 1 B at 1.75 Å, 5 Fe at 2.03–2.42 Å, 3 Nd at 2.77–2.97 Å
B ×8 at 0.4191 0.9415 0.0948; neighbours 1 B at 1.75 Å, 5 Fe at 2.02–2.27 Å, 3 Nd at 2.73–3.45 Å
B ×8 at 0.0665 0.9231 0.1507; neighbours 1 B at 1.75 Å, 5 Fe at 2.02–2.19 Å, 2 Nd at 2.71–2.76 Å
B ×8 at 0.0444 0.5845 0.4289; neighbours 1 B at 1.76 Å, 5 Fe at 2.03–2.42 Å, 3 Nd at 2.78–3.08 Å
B ×8 at 0.5841 0.4527 0.5160; neighbours 1 B at 1.76 Å, 5 Fe at 2.02–2.39 Å, 3 Nd at 2.78–3.20 Å
B ×8 at 0.9310 0.0742 0.2930; neighbours 1 B at 1.74 Å, 5 Fe at 2.02–2.20 Å, 3 Nd at 2.70–3.47 Å
B ×8 at 0.4514 0.5823 0.8187; neighbours 1 B at 1.75 Å, 5 Fe at 2.03–2.39 Å, 3 Nd at 2.74–3.06 Å
B ×8 at 0.4207 0.5579 0.2631; neighbours 1 B at 1.74 Å, 5 Fe at 2.03–2.30 Å, 3 Nd at 2.72–3.24 Å
Volume 432.2 Å³ per formula unit, formation energy -0.374 eV/atom

---

### K2Mo3O10
Space group C2/c (No. 15), 60 atoms in the conventional cell
Cell: a = 13.914 Å, b = 7.770 Å, c = 8.842 Å, β = 99.39 °
K ×8 at 0.3124 0.9071 0.3451; neighbours 10 O at 2.69–3.54 Å
Mo ×8 at 0.1088 0.9201 0.0198; neighbours 5 O at 1.71–2.06 Å
Mo ×4 at 0.5000 0.8085 0.7500; neighbours 6 O at 1.71–2.18 Å
O ×8 at 0.2065 0.9469 0.5827; neighbours 1 Mo at 1.73 Å, 3 K at 2.77–2.85 Å
O ×8 at 0.0250 0.9052 0.4113; neighbours 3 Mo at 1.94–2.18 Å
O ×8 at 0.1362 0.8080 0.8664; neighbours 1 Mo at 1.71 Å, 2 K at 2.69–3.33 Å
O ×8 at 0.3767 0.7478 0.8214; neighbours 2 Mo at 1.90–1.98 Å, 2 K at 2.85–3.05 Å
O ×8 at 0.4439 0.9453 0.6118; neighbours 1 Mo at 1.71 Å, 3 K at 2.75–3.54 Å
Volume 235.8 Å³ per formula unit, formation energy -2.121 eV/atom

---

### NdSi2P6
Space group Cmc2_1 (No. 36), 144 atoms in the conventional cell
Cell: a = 10.072 Å, b = 27.779 Å, c = 10.222 Å
Nd ×4 at 0.5000 0.6893 0.7616; neighbours 11 P at 2.87–3.64 Å
Nd ×4 at 0.0000 0.9199 0.8511; neighbours 10 P at 2.93–3.72 Å
Nd ×4 at 0.0000 0.7335 0.7413; neighbours 10 P at 2.93–3.46 Å, 2 Si at 3.61 Å
Nd ×4 at 0.0000 0.5408 0.2763; neighbours 9 P at 3.02–3.19 Å, 2 Si at 3.87 Å
Si ×8 at 0.6758 0.8346 0.6351; neighbours 4 P at 2.21–2.28 Å
Si ×8 at 0.6702 0.8217 0.9692; neighbours 4 P at 2.22–2.27 Å, 1 Nd at 3.61 Å
Si ×8 at 0.8403 0.5805 0.6749; neighbours 4 P at 2.17–2.27 Å, 1 Nd at 3.87 Å
Si ×8 at 0.6698 0.5664 0.9951; neighbours 4 P at 2.22–2.26 Å
P ×8 at 0.7059 0.7569 0.6682; neighbours 1 Si at 2.21 Å, 1 P at 2.22 Å, 2 Nd at 2.96–3.12 Å
P ×8 at 0.8459 0.8531 0.4989; neighbours 1 P at 2.20 Å, 2 Si at 2.24–2.27 Å, 1 Nd at 3.11 Å
P ×4 at 0.0000 0.6569 0.9958; neighbours 1 P at 2.20 Å, 2 Si at 2.28 Å, 1 Nd at 3.36 Å
P ×4 at 0.0000 0.5412 0.5714; neighbours 2 Si at 2.21 Å, 2 Nd at 3.02–3.09 Å
P ×8 at 0.8371 0.7678 0.9662; neighbours 2 P at 2.21 Å, 1 Si at 2.25 Å, 2 Nd at 2.98–3.64 Å
P ×8 at 0.8464 0.5456 0.8753; neighbours 1 P at 2.18 Å, 2 Si at 2.24–2.27 Å, 1 Nd at 3.03 Å
P ×4 at 0.5000 0.5766 0.7145; neighbours 3 P at 2.20–2.21 Å, 2 Nd at 3.17–3.72 Å
P ×4 at 0.0000 0.7287 0.4546; neighbours 2 Si at 2.22 Å, 2 Nd at 2.93–3.01 Å
P ×4 at 0.5000 0.5305 0.8894; neighbours 1 P at 2.20 Å, 2 Si at 2.26 Å, 1 Nd at 3.10 Å
P ×8 at 0.7034 0.8792 0.8173; neighbours 2 Si at 2.25 Å, 2 Nd at 3.05–3.21 Å
P ×8 at 0.6593 0.5431 0.5962; neighbours 2 P at 2.21 Å, 1 Si at 2.25 Å, 1 Nd at 3.15 Å
P ×4 at 0.0000 0.8445 0.6502; neighbours 2 P at 2.20 Å, 2 Nd at 2.93–3.22 Å
P ×4 at 0.0000 0.5777 0.9983; neighbours 3 P at 2.18–2.20 Å, 1 Nd at 3.02 Å
P ×4 at 0.0000 0.8209 0.9819; neighbours 2 P at 2.21 Å, 3 Nd at 2.87–3.46 Å
P ×8 at 0.8004 0.9713 0.6840; neighbours 1 Si at 2.22 Å, 1 P at 2.22 Å, 2 Nd at 3.00–3.19 Å
P ×8 at 0.7975 0.6572 0.6810; neighbours 2 Si at 2.17–2.27 Å, 2 Nd at 3.01–3.23 Å
Volume 178.7 Å³ per formula unit, formation energy -0.522 eV/atom

---

### LuRhB4
Space group Pbam (No. 55), 24 atoms in the conventional cell
Cell: a = 5.892 Å, b = 11.420 Å, c = 3.485 Å
Lu ×4 at 0.3687 0.6489 0.0000; neighbours 14 B at 2.58–2.73 Å, 4 Rh at 2.93–3.09 Å, 5 Lu at 3.48–3.74 Å
B ×4 at 0.1135 0.5477 0.5000; neighbours 3 B at 1.72–1.75 Å, 4 Rh at 2.37–2.39 Å, 2 Lu at 2.58 Å
B ×4 at 0.1347 0.9694 0.5000; neighbours 3 B at 1.73–1.83 Å, 2 Rh at 2.30 Å, 4 Lu at 2.69 Å
B ×4 at 0.0226 0.6934 0.5000; neighbours 3 B at 1.75–1.86 Å, 2 Rh at 2.29 Å, 4 Lu at 2.67–2.73 Å
B ×4 at 0.2063 0.8132 0.5000; neighbours 3 B at 1.75–1.86 Å, 2 Rh at 2.22 Å, 4 Lu at 2.68–2.73 Å
Rh ×4 at 0.3578 0.9050 0.0000; neighbours 10 B at 2.22–2.39 Å, 3 Rh at 2.74–3.48 Å, 4 Lu at 2.93–3.09 Å
Volume 58.6 Å³ per formula unit, formation energy -0.655 eV/atom

---

### CoNiTe4
Space group P2/m (No. 10), 6 atoms in the conventional cell
Cell: a = 5.287 Å, b = 3.813 Å, c = 6.609 Å, β = 90.30 °
Co ×1 at 0.0000 0.0000 0.0000; neighbours 6 Te at 2.53–2.55 Å
Ni ×1 at 0.0000 0.5000 0.5000; neighbours 6 Te at 2.56–2.60 Å
Te ×2 at 0.2431 0.0000 0.3311; neighbours 1 Co at 2.53 Å, 2 Ni at 2.56 Å
Te ×2 at 0.2502 0.5000 0.8401; neighbours 2 Co at 2.55 Å, 1 Ni at 2.60 Å
Volume 133.2 Å³ per formula unit, formation energy -0.287 eV/atom

Relaxed crystal structures (±1.5 kcal/mol per atom)

### Na4ThMo4O16
Space group I4_1/a (No. 88), 100 atoms in the conventional cell, origin choice 2
Cell: a = 11.361 Å, c = 11.807 Å
Na ×16 at 0.8813 0.5307 0.6563; neighbours 6 O at 2.34–2.47 Å
Th ×4 at 0.0000 0.7500 0.8750; neighbours 8 O at 2.39 Å
Mo ×16 at 0.9081 0.5696 0.1325; neighbours 4 O at 1.73–1.82 Å
O ×16 at 0.6576 0.7905 0.9517; neighbours 1 Mo at 1.73 Å, 2 Na at 2.36–2.44 Å
O ×16 at 0.7067 0.4265 0.7298; neighbours 1 Mo at 1.74 Å, 2 Na at 2.34–2.47 Å
O ×16 at 0.8855 0.1902 0.9638; neighbours 1 Mo at 1.80 Å, 1 Th at 2.40 Å, 1 Na at 2.45 Å
O ×16 at 0.0892 0.5716 0.9400; neighbours 1 Mo at 1.82 Å, 1 Th at 2.39 Å, 1 Na at 2.44 Å
Volume 381.0 Å³ per formula unit, formation energy -1384 kcal/mol
Same arrangement of atoms: Na4ThW4O16, Na4UMo4O16, Na4ZrMo4O16

### ZrCo4Si
Space group F-43m (No. 216), 24 atoms in the conventional cell
Cell: a = 6.716 Å
Zr ×4 at 0.2500 0.2500 0.7500; neighbours 12 Co at 2.79 Å, 4 Si at 2.91 Å
Co ×16 at 0.1259 0.8741 0.8741; neighbours 6 Co at 2.36–2.39 Å, 3 Si at 2.78 Å, 3 Zr at 2.79 Å
Si ×4 at 0.5000 0.5000 0.5000; neighbours 12 Co at 2.78 Å, 4 Zr at 2.91 Å
Volume 75.7 Å³ per formula unit, formation energy -27 kcal/mol
Same arrangement of atoms: ZrW4Al, DyErAl4, UNi4Sn, YbScAl4

### HoCo4In
Space group F-43m (No. 216), 24 atoms in the conventional cell
Cell: a = 7.041 Å
Ho ×4 at 0.5000 0.0000 0.0000; neighbours 12 Co at 2.92 Å, 4 In at 3.05 Å
In ×4 at 0.7500 0.2500 0.2500; neighbours 12 Co at 2.92 Å, 4 Ho at 3.05 Å
Co ×16 at 0.3753 0.1247 0.3753; neighbours 6 Co at 2.48 Å, 3 In at 2.92 Å, 3 Ho at 2.92 Å
Volume 87.3 Å³ per formula unit, formation energy -27 kcal/mol
Same arrangement of atoms: PrYNi4, EuYAl4, LaGdAl4, GdPdCu4

### NpOs2Si2
Space group I4/mmm (No. 139), 10 atoms in the conventional cell
Cell: a = 4.129 Å, c = 9.666 Å
Np ×2 at 0.5000 0.5000 0.5000; neighbours 10 Si at 3.16–3.61 Å, 8 Os at 3.18 Å, 4 Np at 4.13 Å
Si ×4 at 0.5000 0.5000 0.1260; neighbours 4 Os at 2.39 Å, 1 Si at 2.44 Å, 5 Np at 3.16–3.61 Å
Os ×4 at 0.5000 0.0000 0.2500; neighbours 4 Si at 2.39 Å, 4 Os at 2.92 Å, 4 Np at 3.18 Å
Volume 82.4 Å³ per formula unit, formation energy -64 kcal/mol
Same arrangement of atoms: SmNi2P2, DyNi2Ge2, YRu2Ge2, NdNi2Sb2